Crystal structure (calculated, machine-learned potential, ±0.05 eV/atom)

### FeNi3
Space group Fm-3m (No. 225), 16 atoms in the conventional cell
Cell: a = 5.612 Å
Fe ×4 at 0.5000 0.5000 0.0000
Ni ×8 at 0.7500 0.2500 0.2500
Ni ×4 at 0.0000 0.5000 0.0000
Volume 44.2 Å³ per formula unit, formation energy 0.012 eV/atom
Same arrangement of atoms: Na3Ag, ScAg3, Co3Zn, Yb3Hf